Lowest-energy products of mixtures of solids, 0 K (computed, machine-learned potential)

5 AuF3 + 3 Nb -> 5 Au + 3 NbF5   −37.71 ± 0.5 eV
BaS + NiS: no products of lower energy found
LaCl3 + WCl6: no products of lower energy found
ZnS + B2S3: no products of lower energy found
ZnF2 + LiF: no products of lower energy found
Ta2O5 + Cu: no products of lower energy found